Relaxed crystal structures (calculated, machine-learned potential, ±1.2 kcal/mol per atom)

Cu6AlSClO19
Space group Cc (No. 9), 112 atoms in the conventional cell
Cell: a = 7.778 Å, b = 13.487 Å, c = 13.882 Å, β = 90.50 °
Al ×4 at 0.5002 0.1648 0.3855
Cu ×4 at 0.9202 0.1215 0.8891
Cu ×4 at 0.7205 0.4823 0.8893
Cu ×4 at 0.3614 0.4020 0.8897
Cu ×4 at 0.2798 0.1888 0.8745
Cu ×4 at 0.6406 0.2691 0.8741
Cu ×4 at 0.5806 0.0488 0.8753
S ×4 at 0.5104 0.4994 0.6019
Cl ×4 at 0.4978 0.1701 0.7437
O ×4 at 0.3741 0.0779 0.9370
O ×4 at 0.4284 0.2779 0.9369
O ×4 at 0.7021 0.1511 0.9369
O ×4 at 0.1252 0.0931 0.8274
O ×4 at 0.5734 0.3939 0.8273
O ×4 at 0.7995 0.0190 0.8282
O ×4 at 0.9245 0.0902 0.6367
O ×4 at 0.6822 0.4852 0.6359
O ×4 at 0.3839 0.4261 0.6373
O ×4 at 0.8910 0.3198 0.6305
O ×4 at 0.0312 0.3892 0.6298
O ×4 at 0.0656 0.2843 0.6310
O ×4 at 0.8476 0.2564 0.8122
O ×4 at 0.9566 0.4512 0.8137
O ×4 at 0.1940 0.2993 0.8129
O ×4 at 0.0059 0.0009 0.9931
O ×4 at 0.0419 0.2175 0.9538
O ×4 at 0.8036 0.3729 0.9539
O ×4 at 0.1576 0.4141 0.9546
Volume 364.1 Å³ per formula unit, formation energy -240 kcal/mol

Al13H14Si5ClO34F4
Space group P1 (No. 1), 71 atoms in the conventional cell
Cell: a = 9.724 Å, b = 9.746 Å, c = 9.758 Å, α = 60.69 °, β = 60.25 °, γ = 60.47 °
Al: neighbours 4 to 6 O at 1.73–2.14 Å, 0 to 2 F at 1.78–1.90 Å
Si: neighbours 4 O at 1.61–1.64 Å
H: neighbours 1 O at 0.96–0.99 Å
O: neighbours 0 to 2 Si at 1.61–1.64 Å, 0 to 4 Al at 1.73–2.14 Å, 0 to 2 H at 0.96–0.99 Å
F: neighbours 2 Al at 1.78–1.90 Å
Volume 660.9 Å³ per formula unit, formation energy -4490 kcal/mol